Polymorphs of Zn3Hg (computed, machine-learned potential, ±7 meV/atom)

A) P6_3/mmc, 67.2 Å³ per formula unit, energy above the lowest 0 meV/atom; a = 5.415 Å, c = 5.290 Å
   Zn (0.331, 0.166, 0.750): 4 Zn at 2.69–2.73 Å, 4 Hg at 2.71–3.08 Å
   Hg (0.667, 0.333, 0.250): 12 Zn at 2.71–3.08 Å
B) Cm, 68.7 Å³ per formula unit, energy above the lowest 32 meV/atom; a = 5.651 Å, b = 2.765 Å, c = 8.795 Å, β = 91.4 °
   Zn (0.384, 0.000, 0.625): 8 Zn at 2.62–2.77 Å
   Zn (0.201, 0.500, 0.396): 5 Zn at 2.63–2.76 Å, 2 Hg at 2.76 Å
   Zn (0.228, 0.500, 0.855): 5 Zn at 2.62–2.77 Å, 2 Hg at 2.76 Å
   Hg (0.188, 0.000, 0.125): 4 Zn at 2.76 Å, 6 Hg at 2.76–3.15 Å

---

Polymorphs of Zn3N (±0.6 kcal/mol)

a) Cm, 55.1 Å³ per formula unit, energy above the lowest 1.3 kcal/mol
   Zn: 8 Zn at 2.66–2.87 Å
   Zn: 2 N at 1.95 Å, 5 Zn at 2.66–2.87 Å
   Zn: 2 N at 2.00 Å, 5 Zn at 2.72–2.87 Å
   N: 4 Zn at 1.95–2.01 Å
b) I4mm, 63.9 Å³ per formula unit, energy above the lowest 0.0 kcal/mol
   Zn: 2 N at 2.06 Å
   Zn: 1 N at 1.91 Å
   N: 5 Zn at 1.91–2.06 Å

---

Polymorphs of Zn3P2 (±0.8 kcal/mol)

a) P4_2/nmc, 92.4 Å³ per formula unit, relative energy 0.0 kcal/mol
   Zn: 4 P at 2.37–2.76 Å
   Zn: 4 P at 2.36–2.76 Å, 3 Zn at 3.00–3.04 Å
   Zn: 4 P at 2.33–2.59 Å, 3 Zn at 3.00–3.04 Å
   P: 6 Zn at 2.33–2.76 Å
   P: 6 Zn at 2.33–2.76 Å
   P: 6 Zn at 2.40–2.59 Å

b) Pn-3m, 91.3 Å³ per formula unit, relative energy 24.1 kcal/mol
   Zn: 4 P at 2.46 Å, 4 Zn at 2.84 Å
   P: 6 Zn at 2.46 Å

c) Ia-3, 92.3 Å³ per formula unit, relative energy 2.7 kcal/mol
   Zn: 4 P at 2.36–2.67 Å, 2 Zn at 3.03 Å
   P: 6 Zn at 2.46 Å
   P: 6 Zn at 2.36–2.67 Å

---

Polymorphs of Zn3P2O12 (±11 kJ/mol)

a) P1, 218.2 Å³ per formula unit, energy above the lowest 392.8 kJ/mol; a = 4.829 Å, b = 11.467 Å, c = 15.760 Å, α = 89.8 °, β = 89.2 °, γ = 89.6 °
   Zn: 4 to 5 O at 1.87–2.29 Å
   P: 4 O at 1.47–1.61 Å
   O: 0 to 2 P at 1.47–1.61 Å, 0 to 3 Zn at 1.87–2.29 Å, 0 to 2 O at 1.30–1.44 Å

b) C2/m, 220.3 Å³ per formula unit, energy above the lowest 0.0 kJ/mol; a = 14.202 Å, b = 5.852 Å, c = 5.543 Å, β = 107.0 °
   Zn: 4 O at 1.92–2.01 Å
   P: 4 O at 1.50–1.58 Å
   O: 0 to 1 P at 1.50–1.58 Å, 0 to 2 Zn at 1.92–2.01 Å, 0 to 1 O at 1.20 Å

c) Pnma, 227.9 Å³ per formula unit, energy above the lowest 385.4 kJ/mol; a = 10.876 Å, b = 17.323 Å, c = 4.838 Å
   Zn: 3 to 4 O at 1.90–2.04 Å
   P: 4 O at 1.51–1.57 Å
   O: 0 to 1 P at 1.51–1.57 Å, 0 to 2 Zn at 1.90–2.04 Å, 0 to 2 O at 1.27 Å